## Relaxed crystal structures (computed, from a machine-learned potential, ±3 kJ/mol per atom)

### KMg3AlSi3O11F
Space group P1 (No. 1), 20 atoms in the conventional cell
Cell: a = 5.284 Å, b = 5.307 Å, c = 10.124 Å, α = 79.77 °, β = 84.38 °, γ = 60.18 °
K ×1; neighbours 12 O at 2.70–3.35 Å
Mg ×1; neighbours 1 F at 1.97 Å, 5 O at 2.00–2.12 Å
Mg ×1; neighbours 5 O at 2.00–2.12 Å, 1 F at 2.01 Å
Mg ×1; neighbours 5 O at 2.00–2.09 Å, 1 F at 2.02 Å
Al ×1; neighbours 4 O at 1.73–1.75 Å
Si ×1; neighbours 4 O at 1.61–1.66 Å
Si ×1; neighbours 4 O at 1.60–1.64 Å
Si ×1; neighbours 4 O at 1.60–1.64 Å
O ×1; neighbours 1 Al at 1.75 Å, 3 Mg at 2.00 Å
O ×1; neighbours 1 Si at 1.66 Å, 3 Mg at 2.03–2.08 Å
O ×1; neighbours 2 Si at 1.64 Å, 2 K at 3.28 Å
O ×1; neighbours 2 Si at 1.64 Å, 2 K at 3.22–3.34 Å
O ×1; neighbours 1 Si at 1.60 Å, 3 Mg at 2.07–2.12 Å
O ×1; neighbours 1 Si at 1.60 Å, 3 Mg at 2.07–2.12 Å
O ×1; neighbours 1 Si at 1.61 Å, 1 Al at 1.73 Å, 2 K at 2.71–3.30 Å
O ×1; neighbours 1 Si at 1.61 Å, 1 Al at 1.73 Å, 2 K at 2.70–3.35 Å
O ×1; neighbours 1 Si at 1.61 Å, 1 Al at 1.73 Å, 2 K at 2.70–3.31 Å
O ×1; neighbours 2 Si at 1.64 Å, 2 K at 3.26–3.31 Å
O ×1; neighbours 3 Mg at 2.05–2.08 Å
F ×1; neighbours 3 Mg at 1.97–2.02 Å
Volume 242.4 Å³ per formula unit, formation energy -6025 kJ/mol

### KMg3AlSi3O10F2
Space group P2_1 (No. 4), 40 atoms in the conventional cell
Cell: a = 6.020 Å, b = 11.257 Å, c = 7.057 Å, β = 90.04 °
K ×2; neighbours 1 F at 2.39 Å, 8 O at 2.62–3.47 Å, 1 Si at 2.93 Å
Mg ×2; neighbours 2 F at 1.89–1.99 Å, 4 O at 2.05–2.37 Å
Mg ×2; neighbours 2 F at 1.92–1.99 Å, 4 O at 2.01–2.31 Å
Mg ×2; neighbours 3 O at 1.86–2.01 Å, 1 F at 1.98 Å
Al ×2; neighbours 4 O at 1.71–1.84 Å
Si ×2; neighbours 4 O at 1.63–1.66 Å
Si ×2; neighbours 4 O at 1.59–1.70 Å
Si ×2; neighbours 4 O at 1.56–1.68 Å, 1 K at 2.93 Å
O ×2; neighbours 1 Si at 1.60 Å, 2 Mg at 2.02–2.09 Å, 1 K at 2.79 Å
O ×2; neighbours 1 Si at 1.64 Å, 1 Al at 1.84 Å, 1 Mg at 2.24 Å, 1 K at 3.11 Å
O ×2; neighbours 2 Si at 1.65 Å, 1 K at 2.63 Å
O ×2; neighbours 1 Si at 1.63 Å, 1 Al at 1.84 Å, 1 Mg at 2.31 Å, 1 K at 3.09 Å
O ×2; neighbours 1 Si at 1.56 Å, 1 Mg at 1.86 Å, 1 K at 2.70 Å
O ×2; neighbours 1 Al at 1.71 Å, 2 Mg at 1.92–2.01 Å
O ×2; neighbours 1 Si at 1.60 Å, 1 Al at 1.76 Å, 1 K at 2.62 Å
O ×2; neighbours 2 Si at 1.68–1.70 Å, 1 Mg at 2.01 Å, 1 K at 2.93 Å
O ×2; neighbours 2 Si at 1.66–1.68 Å, 1 Mg at 2.37 Å
O ×2; neighbours 1 Si at 1.59 Å, 2 Mg at 2.05–2.19 Å, 1 K at 3.47 Å
F ×2; neighbours 2 Mg at 1.89–1.92 Å, 1 K at 2.39 Å
F ×2; neighbours 3 Mg at 1.98 Å
Volume 239.1 Å³ per formula unit, formation energy -6093 kJ/mol

### K2NaAl3F12
Space group P2_1/m (No. 11), 36 atoms in the conventional cell
Cell: a = 6.867 Å, b = 6.938 Å, c = 9.564 Å, β = 90.08 °
K ×2; neighbours 10 F at 2.54–3.17 Å
K ×2; neighbours 8 F at 2.70–3.12 Å
Na ×2; neighbours 9 F at 2.23–2.92 Å
Al ×2; neighbours 6 F at 1.75–1.83 Å
Al ×2; neighbours 6 F at 1.73–1.84 Å
Al ×2; neighbours 6 F at 1.75–1.83 Å
F ×4; neighbours 2 Al at 1.83 Å, 2 K at 3.12–3.17 Å
F ×4; neighbours 1 Al at 1.75 Å, 1 Na at 2.32 Å, 2 K at 2.70–2.83 Å
F ×4; neighbours 1 Al at 1.75 Å, 1 Na at 2.34 Å, 2 K at 2.70–2.77 Å
F ×2; neighbours 2 Al at 1.83 Å, 2 K at 2.85–3.12 Å
F ×4; neighbours 2 Al at 1.82–1.84 Å, 1 K at 2.86 Å, 1 Na at 2.92 Å
F ×2; neighbours 2 Al at 1.82 Å, 1 Na at 2.61 Å
F ×2; neighbours 1 Al at 1.75 Å, 1 Na at 2.29 Å, 1 K at 2.54 Å
F ×2; neighbours 1 Al at 1.73 Å, 1 Na at 2.23 Å, 1 K at 2.77 Å
Volume 227.8 Å³ per formula unit, formation energy -6412 kJ/mol

---

K2Al2O2F9
Space group Pbam (No. 55), 30 atoms in the conventional cell
Cell: a = 9.659 Å, b = 11.778 Å, c = 3.670 Å
K ×4 at 0.8662 0.8111 0.0000
Al ×4 at 0.6639 0.5802 0.5000
O ×4 at 0.5161 0.9540 0.5000
F ×4 at 0.6582 0.5751 0.0000
F ×4 at 0.8249 0.6514 0.5000
F ×4 at 0.7512 0.4468 0.5000
F ×4 at 0.5690 0.7062 0.5000
F ×2 at 0.5000 0.5000 0.5000
Volume 208.8 Å³ per formula unit, formation energy -4239 kJ/mol

K2AlOF5
Space group Cmmm (No. 65), 18 atoms in the conventional cell
Cell: a = 7.874 Å, b = 8.882 Å, c = 3.672 Å
K ×4 at 0.7500 0.7500 0.5000
Al ×2 at 0.5000 0.5000 0.0000
O ×2 at 0.5000 0.0000 0.5000
F ×4 at 0.5000 0.7006 0.0000
F ×4 at 0.2261 0.0000 0.0000
F ×2 at 0.5000 0.5000 0.5000
Volume 128.4 Å³ per formula unit, formation energy -2503 kJ/mol